Relaxed crystal structures (computed, machine-learned potential, ±5 kJ/mol per atom)

HoRh2Ge2
Space group I4/mmm (No. 139), 10 atoms in the conventional cell
Cell: a = 4.085 Å, c = 10.175 Å
Ho ×2 at 0.0000 0.0000 0.0000; neighbours 10 Ge at 3.14–3.85 Å, 8 Rh at 3.26 Å, 4 Ho at 4.09 Å
Ge ×4 at 0.5000 0.5000 0.8786; neighbours 4 Rh at 2.43 Å, 1 Ge at 2.47 Å, 5 Ho at 3.14–3.85 Å
Rh ×4 at 0.5000 0.0000 0.7500; neighbours 4 Ge at 2.43 Å, 4 Rh at 2.89 Å, 4 Ho at 3.26 Å
Volume 84.9 Å³ per formula unit, formation energy −460 kJ/mol
Same arrangement of atoms: SrNi2As2, PrRh2Ge2, GdCu2Si2, LaPt2Ge2

Sr3Co2NdO8
Space group Amm2 (No. 38), 28 atoms in the conventional cell
Cell: a = 5.310 Å, b = 5.312 Å, c = 12.243 Å
Sr ×2 at 0.0000 0.0000 0.3564; neighbours 9 O at 2.44–2.66 Å
Sr ×2 at 0.0000 0.5000 0.1408; neighbours 9 O at 2.44–2.68 Å
Sr ×2 at 0.5000 0.0000 0.1444; neighbours 9 O at 2.44–2.67 Å
Nd ×2 at 0.5000 0.5000 0.3623; neighbours 9 O at 2.36–2.67 Å
Co ×2 at 0.5000 0.5000 0.0030; neighbours 6 O at 1.88–2.03 Å
Co ×2 at 0.0000 0.0000 0.0020; neighbours 6 O at 1.88–1.98 Å
O ×2 at 0.0000 0.0000 0.1569; neighbours 1 Co at 1.90 Å, 5 Sr at 2.44–2.66 Å
O ×2 at 0.5000 0.5000 0.1692; neighbours 1 Co at 2.03 Å, 1 Nd at 2.36 Å, 4 Sr at 2.67 Å
O ×2 at 0.5000 0.0000 0.3434; neighbours 1 Co at 1.95 Å, 3 Sr at 2.44–2.66 Å, 2 Nd at 2.67 Å
O ×2 at 0.0000 0.5000 0.3403; neighbours 1 Co at 1.98 Å, 3 Sr at 2.44–2.66 Å, 2 Nd at 2.67 Å
O ×8 at 0.2561 0.7439 0.4953; neighbours 2 Co at 1.88 Å, 1 Nd at 2.45 Å, 3 Sr at 2.57–2.62 Å
Volume 172.7 Å³ per formula unit, formation energy −3408 kJ/mol

Cs2LiMoI6
Space group Fm-3m (No. 225), 40 atoms in the conventional cell
Cell: a = 11.462 Å
Cs ×8 at 0.2500 0.2500 0.7500; neighbours 12 I at 4.05 Å
Li ×4 at 0.0000 0.0000 0.5000; neighbours 6 I at 2.94 Å
Mo ×4 at 0.5000 0.0000 0.5000; neighbours 6 I at 2.79 Å
I ×24 at 0.7436 0.0000 0.5000; neighbours 1 Mo at 2.79 Å, 1 Li at 2.94 Å, 4 Cs at 4.05 Å
Volume 376.5 Å³ per formula unit, formation energy −1064 kJ/mol
Same arrangement of atoms: Na2LiSbF6, K2TlScBr6, Eu2FeSnO6, RbK2ScBr6

Ag2MnSiSe4
Space group Pmn2_1 (No. 31), 16 atoms in the conventional cell
Cell: a = 7.916 Å, b = 7.256 Å, c = 6.789 Å
Mn ×2 at 0.0000 0.3558 0.4934; neighbours 4 Se at 2.52–2.58 Å
Si ×2 at 0.0000 0.6748 0.0018; neighbours 4 Se at 2.26–2.28 Å
Ag ×4 at 0.2608 0.8185 0.5224; neighbours 4 Se at 2.60–2.66 Å
Se ×2 at 0.0000 0.3883 0.8707; neighbours 1 Si at 2.26 Å, 1 Mn at 2.57 Å, 2 Ag at 2.63 Å
Se ×4 at 0.2342 0.8330 0.9030; neighbours 1 Si at 2.28 Å, 1 Mn at 2.58 Å, 2 Ag at 2.60–2.66 Å
Se ×2 at 0.0000 0.6710 0.3359; neighbours 1 Si at 2.27 Å, 1 Mn at 2.52 Å, 2 Ag at 2.65 Å
Volume 195.0 Å³ per formula unit, formation energy −394 kJ/mol

RbK2ScBr6
Space group Fm-3m (No. 225), 40 atoms in the conventional cell
Cell: a = 11.509 Å
K ×8 at 0.2500 0.2500 0.7500; neighbours 12 Br at 4.08 Å
Rb ×4 at 0.0000 0.5000 0.0000; neighbours 6 Br at 3.14 Å
Sc ×4 at 0.5000 0.0000 0.5000; neighbours 6 Br at 2.62 Å
Br ×24 at 0.7274 0.5000 0.0000; neighbours 1 Sc at 2.62 Å, 1 Rb at 3.14 Å, 4 K at 4.08 Å
Volume 381.1 Å³ per formula unit, formation energy −1842 kJ/mol
Same arrangement of atoms: Sr2CeSbO6, K2AgLuCl6, K2CuLaCl6, K2LiPrBr6

Tl2S
Space group R3 (No. 146), 81 atoms in the conventional cell
Cell: a = 12.066 Å, c = 17.924 Å
Tl ×9 at 0.0924 0.5284 0.5617; neighbours 3 S at 2.84–3.03 Å
Tl ×9 at 0.7927 0.8725 0.5808; neighbours 3 S at 2.82–2.93 Å
Tl ×9 at 0.7959 0.8731 0.2479; neighbours 3 S at 2.81–2.96 Å
Tl ×9 at 0.9025 0.7608 0.4335; neighbours 3 S at 2.84–3.09 Å
Tl ×9 at 0.2328 0.4278 0.4304; neighbours 3 S at 2.84–3.00 Å
Tl ×9 at 0.5908 0.1292 0.4121; neighbours 3 S at 2.81–2.95 Å
S ×9 at 0.3396 0.0050 0.3558; neighbours 6 Tl at 2.81–3.03 Å
S ×9 at 0.6736 0.0048 0.6371; neighbours 6 Tl at 2.81–3.09 Å
S ×3 at 0.0000 0.0000 0.3595; neighbours 6 Tl at 2.84–2.94 Å
S ×3 at 0.0000 0.0000 0.6894; neighbours 6 Tl at 2.84–2.93 Å
S ×3 at 0.0000 0.0000 0.9671; neighbours 6 Tl at 2.84–2.94 Å
Volume 83.7 Å³ per formula unit, formation energy −84 kJ/mol